Crystal structures (computed, ±0.03 eV per atom)

Pb3Te
Space group I4/mmm (No. 139), 8 atoms in the conventional cell
Cell: a = 4.700 Å, c = 10.821 Å
Te ×2; neighbours 4 Pb at 3.32 Å
Pb ×2; neighbours 4 Te at 3.32 Å, 8 Pb at 3.58 Å
Pb ×4; neighbours 8 Pb at 3.32–3.58 Å
Volume 119.5 Å³ per formula unit, formation energy -0.11 eV per formula unit

Rb2ZnF4
Space group I4/mmm (No. 139), 14 atoms in the conventional cell
Cell: a = 4.098 Å, c = 13.600 Å
Rb ×4; neighbours 9 F at 2.80–2.90 Å
Zn ×2; neighbours 6 F at 2.01–2.05 Å
F ×4; neighbours 1 Zn at 2.01 Å, 5 Rb at 2.80–2.90 Å
F ×4; neighbours 2 Zn at 2.05 Å, 4 Rb at 2.86 Å
Volume 114.2 Å³ per formula unit, formation energy -20.27 eV per formula unit
Same arrangement of atoms: Cs2CaH4, Sr2FeO4, Rb2MnCl4, K2MgCl4

MgCo2Fe3SbP6O24
Space group P1 (No. 1), 37 atoms in the conventional cell
Cell: a = 8.371 Å, b = 8.491 Å, c = 8.527 Å, α = 61.47 °, β = 61.61 °, γ = 61.78 °
Mg ×1; neighbours 6 O at 2.01–2.21 Å
Fe ×1; neighbours 6 O at 1.96–2.34 Å
Fe ×1; neighbours 6 O at 1.95–2.31 Å
Fe ×1; neighbours 6 O at 1.92–2.04 Å
Co ×1; neighbours 6 O at 2.02–2.28 Å
Co ×1; neighbours 6 O at 2.06–2.23 Å
Sb ×1; neighbours 6 O at 1.91–1.98 Å
P ×1; neighbours 4 O at 1.48–1.55 Å
P ×1; neighbours 4 O at 1.49–1.57 Å
P ×1; neighbours 4 O at 1.50–1.56 Å
P ×1; neighbours 4 O at 1.48–1.60 Å
P ×1; neighbours 4 O at 1.48–1.60 Å
P ×1; neighbours 4 O at 1.49–1.62 Å
O ×1; neighbours 1 P at 1.49 Å, 1 Fe at 1.92 Å
O ×1; neighbours 1 P at 1.50 Å, 1 Fe at 1.93 Å
O ×1; neighbours 1 P at 1.48 Å, 1 Fe at 1.92 Å
O ×1; neighbours 1 P at 1.55 Å, 1 Mg at 2.15 Å, 1 Fe at 2.16 Å, 1 Co at 2.18 Å
O ×1; neighbours 1 P at 1.55 Å, 1 Sb at 1.92 Å
O ×1; neighbours 1 P at 1.54 Å, 1 Mg at 2.12 Å, 1 Fe at 2.16 Å, 1 Co at 2.23 Å
O ×1; neighbours 1 P at 1.55 Å, 1 Co at 2.20 Å, 1 Mg at 2.21 Å, 1 Fe at 2.31 Å
O ×1; neighbours 1 P at 1.52 Å, 1 Co at 2.06 Å, 1 Fe at 2.20 Å
O ×1; neighbours 1 P at 1.48 Å, 1 Fe at 1.95 Å
O ×1; neighbours 1 P at 1.55 Å, 1 Mg at 2.20 Å, 1 Co at 2.23 Å, 1 Fe at 2.34 Å
O ×1; neighbours 1 P at 1.60 Å, 1 Sb at 1.98 Å, 1 Co at 2.20 Å
O ×1; neighbours 1 P at 1.52 Å, 1 Mg at 2.02 Å, 1 Fe at 2.15 Å
O ×1; neighbours 1 P at 1.57 Å, 1 Sb at 1.92 Å
O ×1; neighbours 1 P at 1.52 Å, 1 Co at 2.02 Å, 1 Fe at 2.23 Å
O ×1; neighbours 1 P at 1.53 Å, 1 Fe at 2.04 Å, 1 Co at 2.15 Å
O ×1; neighbours 1 P at 1.56 Å, 1 Sb at 1.91 Å
O ×1; neighbours 1 P at 1.53 Å, 1 Fe at 2.02 Å, 1 Co at 2.14 Å
O ×1; neighbours 1 P at 1.60 Å, 1 Sb at 1.97 Å, 1 Co at 2.28 Å
O ×1; neighbours 1 P at 1.54 Å, 1 Fe at 2.00 Å, 1 Co at 2.11 Å
O ×1; neighbours 1 P at 1.49 Å, 1 Fe at 1.97 Å
O ×1; neighbours 1 P at 1.62 Å, 1 Sb at 1.95 Å, 1 Co at 2.18 Å
O ×1; neighbours 1 P at 1.49 Å, 1 Fe at 1.99 Å
O ×1; neighbours 1 P at 1.52 Å, 1 Mg at 2.01 Å, 1 Fe at 2.20 Å
O ×1; neighbours 1 P at 1.48 Å, 1 Fe at 1.96 Å
Volume 444.1 Å³ per formula unit, formation energy -81.18 eV per formula unit

Na2Mg5Ge3S12O48
Space group P1 (No. 1), 210 atoms in the conventional cell
Cell: a = 8.205 Å, b = 14.171 Å, c = 21.860 Å, α = 89.83 °, β = 89.84 °, γ = 89.91 °
Na: neighbours 5 to 7 O at 2.28–3.04 Å
Mg: neighbours 6 O at 1.97–2.19 Å
Ge: neighbours 6 O at 1.82–2.02 Å
S: neighbours 4 O at 1.42–1.55 Å
O: neighbours 1 S at 1.42–1.55 Å, 0 to 1 Mg at 1.97–2.19 Å, 0 to 1 Ge at 1.82–2.02 Å, 0 to 1 Na at 2.28–3.04 Å
Volume 847.3 Å³ per formula unit, formation energy -133.54 eV per formula unit